## Crystal structure (calculated, machine-learned potential, ±0.03 eV/atom)

CaB2O10
Space group Cc (No. 9), 52 atoms in the conventional cell
Cell: a = 12.025 Å, b = 5.594 Å, c = 11.052 Å, β = 101.20 °
Ca ×4 at 0.5087 0.3738 0.7459; neighbours 8 O at 2.19–2.88 Å
B ×4 at 0.5499 0.8180 0.9315; neighbours 3 O at 1.28–1.42 Å
B ×4 at 0.9500 0.3125 0.5576; neighbours 3 O at 1.28–1.42 Å
O ×4 at 0.5929 0.6535 0.8738; neighbours 1 B at 1.28 Å, 1 Ca at 2.22 Å
O ×4 at 0.9169 0.1401 0.6188; neighbours 1 B at 1.28 Å, 1 Ca at 2.19 Å
O ×4 at 0.9879 0.5105 0.8666; neighbours 1 B at 1.42 Å, 1 O at 1.47 Å, 1 Ca at 2.47 Å
O ×4 at 0.9642 0.5526 0.6004; neighbours 1 B at 1.42 Å, 1 O at 1.47 Å, 1 Ca at 2.40 Å
O ×4 at 0.7275 0.7809 0.3056; neighbours 1 O at 1.20 Å, 1 Ca at 2.73 Å
O ×4 at 0.7741 0.2631 0.2154; neighbours 1 O at 1.20 Å, 1 Ca at 2.88 Å
O ×4 at 0.5597 0.8237 0.0619; neighbours 1 B at 1.42 Å, 1 O at 1.47 Å, 1 Ca at 2.49 Å
O ×4 at 0.9753 0.2750 0.4393; neighbours 1 B at 1.41 Å, 1 O at 1.47 Å, 1 Ca at 2.40 Å
O ×4 at 0.7061 0.3502 0.1329; neighbours 1 O at 1.20 Å
O ×4 at 0.7861 0.8505 0.4001; neighbours 1 O at 1.20 Å
Volume 182.3 Å³ per formula unit, formation energy -1.368 eV/atom